# Li2TBO4 (C222_1), T = V, Fe, Co and Ni (calculated, ±0.03 eV/atom)

compound: Li2VBO4, Li2FeBO4, Li2CoBO4, Li2NiBO4
a (Å): 6.818, 6.864, 6.884, 6.781
b (Å): 7.179, 7.120, 7.116, 7.036
c (Å): 6.111, 6.075, 5.979, 6.066
T–O distance (Å): 1.86, 1.85, 1.83, 1.82
energy of formation (eV/atom): -2.467, -2.270, -2.092, -1.980

* * *

# Li2CoGP2O8 (P2_1/m), G = Cr, Mn, Ni and Cu

compound     a (Å)  b (Å)  c (Å)   β (°)  volume per formula unit (Å³)  G–O distance (Å)  formation energy (eV/atom)
Li2CoCrP2O8  4.681  6.056  10.083  91.3   142.9                         2.03              -2.387
Li2CoMnP2O8  4.688  5.975  10.264  90.1   143.7                         2.11              -2.454
Li2CoNiP2O8  4.660  5.856  10.055  90.1   137.2                         2.02              -2.312
Li2CoCuP2O8  4.671  5.981  9.936   91.8   138.7                         1.94              -2.231

* * *

# Li2RP2O7 (C2/c), R = V, Cr, Mn and Co (±0.7 kcal/mol per atom)

compound,a (Å),b (Å),c (Å),β (°),energy of formation (kcal/mol)
Li2VP2O7,15.274,4.934,8.823,114.3,-695
Li2CrP2O7,15.287,4.903,8.732,114.4,-702
Li2MnP2O7,15.306,4.870,8.776,113.6,-707
Li2CoP2O7,15.274,4.851,8.698,114.0,-666

* * *

# Li2MS2O8 (Pbca), M = V, Fe, Co and Ni

| compound | a (Å) | b (Å) | c (Å) | volume per formula unit (Å³) | M–O distance (Å) | formation energy from the elements (kcal/mol) |
| --- | --- | --- | --- | --- | --- | --- |
| Li2VS2O8 | 9.146 | 13.645 | 9.252 | 144.3 | 2.08 | −606 |
| Li2FeS2O8 | 9.151 | 13.555 | 9.219 | 142.9 | 2.06 | −573 |
| Li2CoS2O8 | 9.062 | 13.551 | 9.160 | 140.6 | 2.03 | −564 |
| Li2NiS2O8 | 8.984 | 13.443 | 9.094 | 137.3 | 2.00 | −561 |

* * *

# Li2MSi2O6 (Fdd2), M = Mn, Fe, Co, Ni and Cu (±0.03 eV/atom)

| compound | a (Å) | b (Å) | c (Å) | volume per formula unit (Å³) | formation energy from the elements (eV/atom) |
| --- | --- | --- | --- | --- | --- |
| Li2MnSi2O6 | 7.265 | 19.297 | 7.148 | 125.2 | -2.814 |
| Li2FeSi2O6 | 7.245 | 18.986 | 7.190 | 123.6 | -2.687 |
| Li2CoSi2O6 | 7.198 | 19.104 | 7.111 | 122.2 | -2.666 |
| Li2NiSi2O6 | 7.418 | 18.800 | 6.916 | 120.6 | -2.621 |
| Li2CuSi2O6 | 7.391 | 19.016 | 6.822 | 119.8 | -2.547 |

* * *

# Li2GSi4O10 (P2_12_12_1), G = Fe, Co, Ni and Cu (±0.03 eV per atom)

compound     a (Å)  b (Å)  c (Å)   formation energy (eV per formula unit)
Li2FeSi4O10  6.816  9.389  14.193  -47.85
Li2CoSi4O10  6.830  9.392  14.121  -47.48
Li2NiSi4O10  6.749  9.357  14.163  -47.16
Li2CuSi4O10  6.738  9.418  14.161  -46.29